# Relaxed crystal structures (computed, machine-learned potential, ±0.03 eV per atom)

MgAl2O4
Space group Pnma (No. 62), 28 atoms in the conventional cell
Cell: a = 8.624 Å, b = 2.773 Å, c = 9.892 Å
Mg ×4 at 0.7450 0.7500 0.1528; neighbours 8 O at 2.14–2.51 Å
Al ×4 at 0.4416 0.2500 0.6165; neighbours 6 O at 1.85–1.93 Å
Al ×4 at 0.0868 0.7500 0.6032; neighbours 6 O at 1.83–1.94 Å
O ×4 at 0.4115 0.2500 0.4294; neighbours 3 Al at 1.87–1.93 Å, 2 Mg at 2.16 Å
O ×4 at 0.5363 0.2500 0.7837; neighbours 3 Al at 1.83 Å, 2 Mg at 2.29–2.51 Å
O ×4 at 0.1203 0.2500 0.4707; neighbours 3 Al at 1.93 Å, 2 Mg at 2.14 Å
O ×4 at 0.2992 0.7500 0.6687; neighbours 3 Al at 1.92–1.94 Å, 2 Mg at 2.28 Å
Volume 59.1 Å³ per formula unit, formation energy -23.37 eV per formula unit

MgAl2O4
Space group C2/m (No. 12), 196 atoms in the conventional cell
Cell: a = 9.868 Å, b = 5.689 Å, c = 32.742 Å, β = 95.71 °
Mg ×4 at 0.2500 0.2500 0.0000; neighbours 6 O at 1.94–2.09 Å
Mg ×4 at 0.1941 0.0000 0.0873; neighbours 4 O at 1.91–1.97 Å
Mg ×4 at 0.4108 0.5000 0.2328; neighbours 4 O at 1.92 Å
Mg ×4 at 0.1249 0.5000 0.3750; neighbours 4 O at 1.93 Å
Mg ×4 at 0.2320 0.0000 0.1957; neighbours 4 O at 1.94 Å
Mg ×4 at 0.3392 0.0000 0.5178; neighbours 4 O at 1.93 Å
Mg ×4 at 0.4465 0.5000 0.3393; neighbours 4 O at 1.93 Å
Al ×4 at 0.4778 0.0000 0.9447; neighbours 4 O at 1.77–1.81 Å
Al ×4 at 0.1421 0.0000 0.9270; neighbours 6 O at 1.88–1.94 Å
Al ×2 at 0.0000 0.0000 0.0000; neighbours 6 O at 1.80–2.01 Å
Al ×8 at 0.4637 0.7480 0.1435; neighbours 6 O at 1.88–1.97 Å
Al ×4 at 0.2160 0.5000 0.1433; neighbours 6 O at 1.89–1.97 Å
Al ×8 at 0.1786 0.7501 0.2857; neighbours 6 O at 1.91 Å
Al ×4 at 0.0716 0.5000 0.2144; neighbours 6 O at 1.91 Å
Al ×4 at 0.4285 0.0000 0.2857; neighbours 6 O at 1.91 Å
Al ×4 at 0.2857 0.0000 0.3571; neighbours 6 O at 1.91 Å
Al ×4 at 0.1429 0.0000 0.4286; neighbours 6 O at 1.91 Å
Al ×8 at 0.1072 0.2500 0.5714; neighbours 6 O at 1.91 Å
Al ×2 at 0.0000 0.0000 0.5000; neighbours 6 O at 1.91 Å
O ×4 at 0.3105 0.0000 0.9595; neighbours 2 Al at 1.77–1.88 Å, 2 Mg at 2.07 Å
O ×4 at 0.1646 0.0000 0.0288; neighbours 1 Al at 1.80 Å, 3 Mg at 1.91–1.94 Å
O ×8 at 0.0681 0.2361 0.9614; neighbours 3 Al at 1.80–2.01 Å, 1 Mg at 2.09 Å
O ×4 at 0.0195 0.0000 0.1109; neighbours 3 Al at 1.88–1.92 Å, 1 Mg at 1.96 Å
O ×4 at 0.3908 0.5000 0.1739; neighbours 3 Al at 1.91 Å, 1 Mg at 1.92 Å
O ×8 at 0.2961 0.7258 0.1106; neighbours 3 Al at 1.89–1.92 Å, 1 Mg at 1.97 Å
O ×8 at 0.1325 0.7211 0.1765; neighbours 3 Al at 1.90 Å, 1 Mg at 1.94 Å
O ×4 at 0.2324 0.5000 0.2520; neighbours 3 Al at 1.91 Å, 1 Mg at 1.93 Å
O ×4 at 0.0370 0.5000 0.1109; neighbours 4 Al at 1.81–1.97 Å
O ×8 at 0.0099 0.7229 0.2521; neighbours 3 Al at 1.91 Å, 1 Mg at 1.93 Å
O ×4 at 0.1051 0.5000 0.3157; neighbours 3 Al at 1.91 Å, 1 Mg at 1.93 Å
O ×4 at 0.4117 0.0000 0.1766; neighbours 3 Al at 1.90 Å, 1 Mg at 1.94 Å
O ×8 at 0.3474 0.2231 0.3194; neighbours 3 Al at 1.91 Å, 1 Mg at 1.93 Å
O ×4 at 0.4468 0.0000 0.3947; neighbours 3 Al at 1.91 Å, 1 Mg at 1.93 Å
O ×4 at 0.2519 0.0000 0.2555; neighbours 3 Al at 1.91 Å, 1 Mg at 1.95 Å
O ×4 at 0.3194 0.0000 0.4585; neighbours 3 Al at 1.91 Å, 1 Mg at 1.93 Å
O ×8 at 0.2240 0.2231 0.3948; neighbours 3 Al at 1.91 Å, 1 Mg at 1.93 Å
O ×4 at 0.1246 0.0000 0.3195; neighbours 3 Al at 1.91 Å, 1 Mg at 1.93 Å
O ×8 at 0.0617 0.2231 0.4623; neighbours 3 Al at 1.91 Å, 1 Mg at 1.93 Å
O ×4 at 0.1611 0.0000 0.5376; neighbours 3 Al at 1.91 Å, 1 Mg at 1.93 Å
O ×4 at 0.0337 0.0000 0.6013; neighbours 3 Al at 1.91 Å, 1 Mg at 1.93 Å
Volume 65.3 Å³ per formula unit, formation energy -23.94 eV per formula unit

Mg5Al34O56
Space group P1 (No. 1), 95 atoms in the conventional cell
Cell: a = 5.604 Å, b = 5.640 Å, c = 32.365 Å, α = 85.41 °, β = 85.72 °, γ = 60.27 °
Mg: neighbours 4 to 6 O at 1.81–2.15 Å
Al: neighbours 4 to 6 O at 1.69–2.22 Å
O: neighbours 2 to 4 Al at 1.69–2.22 Å, 0 to 1 Mg at 1.81–2.15 Å
Volume 884.7 Å³ per formula unit, formation energy -318.91 eV per formula unit

Mg5Al7O16
Space group P2 (No. 3), 28 atoms in the conventional cell
Cell: a = 5.725 Å, b = 5.725 Å, c = 8.159 Å, β = 90.74 °
Mg ×1 at 0.5000 0.4838 0.5000; neighbours 6 O at 1.97–2.22 Å
Mg ×2 at 0.2560 0.5016 0.1239; neighbours 4 O at 1.94 Å
Mg ×2 at 0.7514 0.0064 0.6303; neighbours 4 O at 1.92–1.97 Å
Al ×1 at 0.0000 0.0042 0.0000; neighbours 6 O at 1.88–1.92 Å
Al ×1 at 0.0000 0.4770 0.5000; neighbours 6 O at 1.83–1.94 Å
Al ×1 at 0.5000 0.0006 0.0000; neighbours 6 O at 1.91–1.94 Å
Al ×2 at 0.2393 0.7489 0.7576; neighbours 6 O at 1.87–1.96 Å
Al ×2 at 0.7533 0.2505 0.2479; neighbours 6 O at 1.90–1.93 Å
O ×2 at 0.4691 0.9995 0.7631; neighbours 3 Al at 1.92–1.95 Å, 1 Mg at 1.96 Å
O ×2 at 0.9812 0.4957 0.2622; neighbours 3 Al at 1.92–1.94 Å, 1 Mg at 1.95 Å
O ×2 at 0.0234 0.0006 0.7707; neighbours 3 Al at 1.88–1.93 Å, 1 Mg at 1.92 Å
O ×2 at 0.5400 0.5080 0.2559; neighbours 2 Al at 1.87–1.92 Å, 2 Mg at 1.94–2.01 Å
O ×2 at 0.2521 0.2235 0.9870; neighbours 3 Al at 1.91 Å, 1 Mg at 1.94 Å
O ×2 at 0.7912 0.7383 0.4818; neighbours 2 Al at 1.92–1.96 Å, 2 Mg at 1.97–2.22 Å
O ×2 at 0.2491 0.7798 0.9885; neighbours 3 Al at 1.89–1.92 Å, 1 Mg at 1.94 Å
O ×2 at 0.7630 0.2644 0.4801; neighbours 2 Al at 1.83–1.90 Å, 2 Mg at 1.92–1.97 Å
Volume 267.4 Å³ per formula unit, formation energy -91.32 eV per formula unit

MgAlO3
Space group Pm-3m (No. 221), 5 atoms in the conventional cell
Cell: a = 3.632 Å
Mg ×1 at 0.0000 0.0000 0.0000; neighbours 12 O at 2.57 Å
Al ×1 at 0.5000 0.5000 0.5000; neighbours 6 O at 1.82 Å
O ×3 at 0.5000 0.5000 0.0000; neighbours 2 Al at 1.82 Å, 4 Mg at 2.57 Å
Volume 47.9 Å³ per formula unit, formation energy -11.84 eV per formula unit
Same arrangement of atoms: AcScO3, CuHoO3, CsSrO3, EuRuO3

Mg7Al22O40
Space group Cm (No. 8), 138 atoms in the conventional cell
Cell: a = 9.784 Å, b = 5.658 Å, c = 23.311 Å, β = 98.26 °
Mg ×2 at 0.6255 0.5000 0.3788; neighbours 4 O at 1.93–1.96 Å
Mg ×2 at 0.9078 0.5000 0.7038; neighbours 6 O at 1.97–2.02 Å
Mg ×2 at 0.7198 0.0000 0.1731; neighbours 4 O at 1.90–1.94 Å
Mg ×2 at 0.8763 0.0000 0.6264; neighbours 4 O at 1.91–1.95 Å
Mg ×2 at 0.9999 0.0000 0.5013; neighbours 6 O at 1.96–2.06 Å
Mg ×2 at 0.4696 0.0000 0.4239; neighbours 4 O at 1.89–1.95 Å
Mg ×2 at 0.5697 0.5000 0.2233; neighbours 4 O at 1.90–2.00 Å
Al ×2 at 0.8244 0.5000 0.9700; neighbours 4 O at 1.74–1.85 Å
Al ×2 at 0.9426 0.0000 0.7788; neighbours 4 O at 1.75–1.86 Å
Al ×2 at 0.4814 0.5000 0.9920; neighbours 6 O at 1.78–2.08 Å
Al ×4 at 0.0503 0.2511 0.8987; neighbours 6 O at 1.87–1.97 Å
Al ×2 at 0.1217 0.5000 0.8056; neighbours 6 O at 1.83–2.02 Å
Al ×2 at 0.0368 0.5000 0.5793; neighbours 4 O at 1.79–1.83 Å
Al ×4 at 0.6586 0.2541 0.7024; neighbours 6 O at 1.83–1.99 Å
Al ×2 at 0.7726 0.5000 0.8278; neighbours 4 O at 1.76–1.85 Å
Al ×2 at 0.7074 0.5000 0.6047; neighbours 6 O at 1.86–1.97 Å
Al ×4 at 0.7529 0.7547 0.5007; neighbours 6 O at 1.85–2.04 Å
Al ×2 at 0.7973 0.0000 0.4005; neighbours 6 O at 1.85–1.95 Å
Al ×4 at 0.8458 0.2490 0.2991; neighbours 6 O at 1.88–1.94 Å
Al ×2 at 0.3946 0.0000 0.1985; neighbours 6 O at 1.86–1.94 Å
Al ×2 at 0.5961 0.0000 0.2988; neighbours 6 O at 1.88–1.93 Å
Al ×4 at 0.4433 0.2480 0.0970; neighbours 6 O at 1.87–1.96 Å
Al ×2 at 0.1940 0.0000 0.0966; neighbours 6 O at 1.88–1.95 Å
Al ×2 at 0.6635 0.0000 0.0199; neighbours 4 O at 1.71–1.86 Å
O ×4 at 0.9134 0.7490 0.9514; neighbours 3 Al at 1.74–1.94 Å
O ×2 at 0.9666 0.0000 0.8547; neighbours 3 Al at 1.75–1.87 Å
O ×2 at 0.6381 0.5000 0.9501; neighbours 4 Al at 1.82–1.97 Å
O ×4 at 0.0218 0.2606 0.7528; neighbours 3 Al at 1.81–1.99 Å, 1 Mg at 2.00 Å
O ×2 at 0.9611 0.5000 0.8515; neighbours 4 Al at 1.85–2.02 Å
O ×2 at 0.1350 0.5000 0.9458; neighbours 3 Al at 1.71–1.90 Å
O ×2 at 0.0670 0.5000 0.6575; neighbours 3 Al at 1.81–1.92 Å, 1 Mg at 2.02 Å
O ×4 at 0.1905 0.2519 0.8514; neighbours 3 Al at 1.76–1.88 Å
O ×2 at 0.7537 0.0000 0.7520; neighbours 4 Al at 1.86–1.99 Å
O ×4 at 0.6148 0.2595 0.5544; neighbours 3 Al at 1.79–1.97 Å, 1 Mg at 2.06 Å
O ×2 at 0.5722 0.5000 0.6568; neighbours 3 Al at 1.88–1.92 Å, 1 Mg at 1.95 Å
O ×4 at 0.7920 0.2712 0.6551; neighbours 2 Al at 1.83–1.86 Å, 2 Mg at 1.91–1.97 Å
O ×2 at 0.6643 0.5000 0.4624; neighbours 2 Al at 1.85 Å, 2 Mg at 1.93–1.96 Å
O ×2 at 0.7500 0.5000 0.7509; neighbours 3 Al at 1.78–1.93 Å, 1 Mg at 2.02 Å
O ×2 at 0.8507 0.5000 0.5534; neighbours 4 Al at 1.83–2.04 Å
O ×4 at 0.7024 0.7756 0.3448; neighbours 3 Al at 1.88–1.95 Å, 1 Mg at 1.95 Å
O ×2 at 0.6631 0.0000 0.4526; neighbours 3 Al at 1.91 Å, 1 Mg at 1.91 Å
O ×2 at 0.7483 0.0000 0.2554; neighbours 1 Mg at 1.90 Å, 3 Al at 1.91 Å
O ×4 at 0.3831 0.2707 0.4495; neighbours 2 Al at 1.85–1.87 Å, 2 Mg at 1.89–2.01 Å
O ×2 at 0.8403 0.0000 0.5438; neighbours 2 Al at 1.85 Å, 2 Mg at 1.91–1.97 Å
O ×2 at 0.9295 0.0000 0.3454; neighbours 3 Al at 1.89–1.95 Å, 1 Mg at 1.96 Å
O ×4 at 0.8016 0.2775 0.1426; neighbours 3 Al at 1.87–1.94 Å, 1 Mg at 1.94 Å
O ×2 at 0.2633 0.0000 0.2490; neighbours 3 Al at 1.86–1.94 Å, 1 Mg at 1.90 Å
O ×4 at 0.4863 0.7773 0.2489; neighbours 3 Al at 1.86–1.93 Å, 1 Mg at 1.90 Å
O ×2 at 0.4428 0.0000 0.3392; neighbours 3 Al at 1.88 Å, 1 Mg at 1.95 Å
O ×2 at 0.3443 0.0000 0.0502; neighbours 4 Al at 1.85–1.95 Å
O ×2 at 0.5242 0.0000 0.1429; neighbours 3 Al at 1.87–1.94 Å, 1 Mg at 1.94 Å
O ×2 at 0.8513 0.0000 0.0481; neighbours 4 Al at 1.86–1.96 Å
O ×4 at 0.5902 0.2642 0.0502; neighbours 4 Al at 1.84–2.08 Å
O ×2 at 0.5392 0.5000 0.1369; neighbours 3 Al at 1.88–1.89 Å, 1 Mg at 2.00 Å
Volume 638.6 Å³ per formula unit, formation energy -234.81 eV per formula unit

MgAl2O4
Space group R3m (No. 160), 210 atoms in the conventional cell
Cell: a = 5.690 Å, c = 69.805 Å
Mg ×3 at 0.3333 0.6667 0.8425; neighbours 4 O at 1.90–1.98 Å
Mg ×3 at 0.6667 0.3333 0.9094; neighbours 4 O at 1.90–1.96 Å
Mg ×3 at 0.6667 0.3333 0.8337; neighbours 6 O at 1.97–2.07 Å
Mg ×3 at 0.0000 0.0000 0.9753; neighbours 4 O at 1.90–1.93 Å
Mg ×3 at 0.0000 0.0000 0.9008; neighbours 6 O at 1.99–2.06 Å
Mg ×3 at 0.6667 0.3333 0.7081; neighbours 4 O at 1.92–1.94 Å
Mg ×3 at 0.0000 0.0000 0.7749; neighbours 4 O at 1.93 Å
Mg ×3 at 0.6667 0.3333 0.9575; neighbours 4 O at 1.94–1.97 Å
Mg ×3 at 0.3333 0.6667 0.6915; neighbours 4 O at 1.93–1.95 Å
Mg ×3 at 0.6667 0.3333 0.7585; neighbours 4 O at 1.93–1.98 Å
Al ×9 at 0.8289 0.6577 0.8667; neighbours 6 O at 1.86–2.01 Å
Al ×9 at 0.1639 0.3279 0.9335; neighbours 6 O at 1.86–2.04 Å
Al ×9 at 0.0001 0.5001 0.9998; neighbours 6 O at 1.90–1.92 Å
Al ×3 at 0.3333 0.6667 0.8908; neighbours 4 O at 1.82 Å
Al ×3 at 0.3333 0.6667 0.9665; neighbours 6 O at 1.89–1.92 Å
Al ×9 at 0.6673 0.8337 0.7331; neighbours 6 O at 1.90–1.92 Å
Al ×3 at 0.0000 0.0000 0.6997; neighbours 6 O at 1.90–1.92 Å
Al ×9 at 0.0049 0.5024 0.7998; neighbours 6 O at 1.90–1.96 Å
Al ×3 at 0.3333 0.6667 0.7662; neighbours 6 O at 1.89–1.91 Å
Al ×3 at 0.0000 0.0000 0.8247; neighbours 4 O at 1.80–1.83 Å
O ×9 at 0.5139 0.0278 0.8520; neighbours 2 Al at 1.86 Å, 2 Mg at 1.90–1.97 Å
O ×3 at 0.6667 0.3333 0.8814; neighbours 3 Al at 1.90 Å, 1 Mg at 1.96 Å
O ×9 at 0.1599 0.8401 0.8817; neighbours 3 Al at 1.82–1.94 Å, 1 Mg at 2.06 Å
O ×9 at 0.8461 0.6923 0.9192; neighbours 2 Al at 1.86 Å, 2 Mg at 1.90–1.99 Å
O ×3 at 0.0000 0.0000 0.8510; neighbours 4 Al at 1.83–2.01 Å
O ×3 at 0.0000 0.0000 0.9480; neighbours 1 Mg at 1.90 Å, 3 Al at 1.91 Å
O ×9 at 0.4793 0.5207 0.9490; neighbours 3 Al at 1.89–1.90 Å, 1 Mg at 1.94 Å
O ×9 at 0.1848 0.3695 0.9843; neighbours 3 Al at 1.90–1.92 Å, 1 Mg at 1.93 Å
O ×3 at 0.3333 0.6667 0.9168; neighbours 4 Al at 1.82–2.04 Å
O ×3 at 0.6667 0.3333 0.6806; neighbours 3 Al at 1.92 Å, 1 Mg at 1.92 Å
O ×9 at 0.1485 0.8515 0.6824; neighbours 3 Al at 1.90–1.92 Å, 1 Mg at 1.93 Å
O ×9 at 0.8512 0.7025 0.7176; neighbours 3 Al at 1.90–1.92 Å, 1 Mg at 1.94 Å
O ×3 at 0.6667 0.3333 0.9858; neighbours 3 Al at 1.91 Å, 1 Mg at 1.97 Å
O ×3 at 0.0000 0.0000 0.7473; neighbours 3 Al at 1.91 Å, 1 Mg at 1.93 Å
O ×9 at 0.4823 0.5177 0.7491; neighbours 3 Al at 1.89–1.92 Å, 1 Mg at 1.93 Å
O ×9 at 0.1856 0.3711 0.7840; neighbours 3 Al at 1.90 Å, 1 Mg at 1.94 Å
O ×3 at 0.3333 0.6667 0.8141; neighbours 3 Al at 1.90 Å, 1 Mg at 1.98 Å
O ×3 at 0.3333 0.6667 0.7194; neighbours 3 Al at 1.91 Å, 1 Mg at 1.95 Å
O ×9 at 0.8302 0.1698 0.8151; neighbours 3 Al at 1.80–1.96 Å, 1 Mg at 2.07 Å
O ×3 at 0.6667 0.3333 0.7868; neighbours 3 Al at 1.90 Å, 1 Mg at 1.98 Å
Volume 65.2 Å³ per formula unit, formation energy -23.88 eV per formula unit
Same arrangement of atoms: CoAl2O4, CdEr2S4

MgAl6O10
Space group Cm (No. 8), 136 atoms in the conventional cell
Cell: a = 9.712 Å, b = 5.645 Å, c = 23.196 Å, β = 98.06 °
Mg ×2 at 0.2416 0.5000 0.2425; neighbours 4 O at 1.87–1.96 Å
Mg ×2 at 0.1483 0.0000 0.4505; neighbours 4 O at 1.89–1.93 Å
Mg ×2 at 0.2978 0.5000 0.3973; neighbours 4 O at 1.90–1.96 Å
Mg ×2 at 0.2002 0.0000 0.5997; neighbours 4 O at 1.88–1.90 Å
Al ×2 at 0.5079 0.5000 0.0049; neighbours 4 O at 1.72–1.85 Å
Al ×2 at 0.8466 0.5000 0.0491; neighbours 4 O at 1.73–1.89 Å
Al ×2 at 0.1886 0.5000 0.0302; neighbours 6 O at 1.78–2.09 Å
Al ×4 at 0.1251 0.2499 0.1249; neighbours 6 O at 1.79–2.02 Å
Al ×2 at 0.2705 0.0000 0.3235; neighbours 6 O at 1.85–1.93 Å
Al ×2 at 0.9048 0.5000 0.1981; neighbours 4 O at 1.75–1.84 Å
Al ×2 at 0.0641 0.0000 0.2227; neighbours 6 O at 1.83–2.00 Å
Al ×4 at 0.0229 0.7520 0.3236; neighbours 6 O at 1.86–1.94 Å
Al ×2 at 0.1758 0.5000 0.5259; neighbours 6 O at 1.87–2.00 Å
Al ×2 at 0.9732 0.5000 0.4245; neighbours 6 O at 1.87–1.94 Å
Al ×2 at 0.5520 0.0000 0.6561; neighbours 4 O at 1.81–1.84 Å
Al ×4 at 0.4238 0.7479 0.5259; neighbours 6 O at 1.86–2.00 Å
Al ×2 at 0.0829 0.0000 0.7290; neighbours 6 O at 1.81–2.00 Å
Al ×2 at 0.3750 0.5000 0.6252; neighbours 6 O at 1.88–1.92 Å
Al ×4 at 0.3244 0.2412 0.7290; neighbours 6 O at 1.81–2.00 Å
Al ×2 at 0.4502 0.5000 0.8481; neighbours 4 O at 1.79–1.84 Å
Al ×2 at 0.4806 0.0000 0.9240; neighbours 6 O at 1.80–1.94 Å
Al ×4 at 0.2245 0.7455 0.9237; neighbours 6 O at 1.79–1.97 Å
Al ×2 at 0.2748 0.0000 0.8204; neighbours 6 O at 1.84–2.00 Å
O ×4 at 0.7586 0.7460 0.0689; neighbours 3 Al at 1.73–1.96 Å
O ×2 at 0.2106 0.5000 0.1609; neighbours 2 Al at 1.79 Å, 1 Mg at 1.87 Å
O ×2 at 0.0302 0.5000 0.0709; neighbours 4 Al at 1.78–2.02 Å
O ×2 at 0.7181 0.5000 0.1740; neighbours 4 Al at 1.82–2.00 Å
O ×4 at 0.1663 0.7756 0.2788; neighbours 3 Al at 1.85–1.98 Å, 1 Mg at 1.96 Å
O ×2 at 0.0373 0.0000 0.0798; neighbours 3 Al at 1.72–1.89 Å
O ×4 at 0.9919 0.7512 0.1780; neighbours 3 Al at 1.75–1.91 Å
O ×2 at 0.1190 0.0000 0.3681; neighbours 1 Mg at 1.89 Å, 3 Al at 1.90 Å
O ×2 at 0.4373 0.5000 0.2781; neighbours 3 Al at 1.88–1.90 Å, 1 Mg at 1.96 Å
O ×4 at 0.5667 0.7784 0.4805; neighbours 3 Al at 1.86–1.94 Å, 1 Mg at 1.93 Å
O ×2 at 0.1028 0.5000 0.3722; neighbours 3 Al at 1.87–1.91 Å, 1 Mg at 1.90 Å
O ×2 at 0.9235 0.5000 0.2783; neighbours 4 Al at 1.84–1.94 Å
O ×4 at 0.3816 0.7799 0.3725; neighbours 3 Al at 1.87–1.91 Å, 1 Mg at 1.90 Å
O ×2 at 0.5245 0.0000 0.5760; neighbours 4 Al at 1.84–2.00 Å
O ×2 at 0.3440 0.0000 0.4808; neighbours 3 Al at 1.87–1.93 Å, 1 Mg at 1.93 Å
O ×2 at 0.0059 0.0000 0.5729; neighbours 3 Al at 1.88 Å, 1 Mg at 1.90 Å
O ×4 at 0.9699 0.7690 0.6769; neighbours 4 Al at 1.81–2.00 Å
O ×2 at 0.3269 0.5000 0.4825; neighbours 3 Al at 1.89 Å, 1 Mg at 1.96 Å
O ×4 at 0.2828 0.2780 0.5731; neighbours 3 Al at 1.88 Å, 1 Mg at 1.90 Å
O ×2 at 0.4240 0.5000 0.7699; neighbours 4 Al at 1.79–1.93 Å
O ×2 at 0.2383 0.5000 0.6770; neighbours 4 Al at 1.81–2.00 Å
O ×4 at 0.3723 0.7644 0.8763; neighbours 4 Al at 1.84–2.00 Å
O ×2 at 0.4090 0.0000 0.7720; neighbours 3 Al at 1.81–1.84 Å
O ×2 at 0.2280 0.0000 0.6814; neighbours 1 Mg at 1.88 Å, 3 Al at 1.91 Å
O ×4 at 0.1831 0.7755 0.7721; neighbours 3 Al at 1.81–1.84 Å
O ×2 at 0.3241 0.0000 0.9668; neighbours 4 Al at 1.89–1.93 Å
O ×2 at 0.1363 0.0000 0.8762; neighbours 4 Al at 1.83–1.99 Å
O ×2 at 0.8216 0.0000 0.9745; neighbours 4 Al at 1.85–1.97 Å
O ×2 at 0.6326 0.0000 0.8877; neighbours 3 Al at 1.79 Å
O ×4 at 0.5784 0.7608 0.9723; neighbours 4 Al at 1.83–2.09 Å
Volume 157.4 Å³ per formula unit, formation energy -57.75 eV per formula unit